Relaxed crystal structures (computed, ±5 kJ/mol per atom)

### AlH9SiC3Cl2O
Space group P2_1/c (No. 14), 68 atoms in the conventional cell
Cell: a = 6.710 Å, b = 9.097 Å, c = 14.860 Å, β = 104.77 °
Al ×4 at 0.0363 0.9304 0.9271; neighbours 2 O at 1.80 Å, 2 Cl at 2.10 Å
Si ×4 at 0.1977 0.7611 0.1222; neighbours 1 O at 1.71 Å, 3 C at 1.85 Å
H ×4 at 0.4534 0.5768 0.1069; neighbours 1 C at 1.09 Å
H ×4 at 0.3014 0.6285 0.9965; neighbours 1 C at 1.09 Å
H ×4 at 0.5020 0.7455 0.0571; neighbours 1 C at 1.09 Å
H ×4 at 0.3978 0.7667 0.2855; neighbours 1 C at 1.09 Å
H ×4 at 0.1031 0.1052 0.4435; neighbours 1 C at 1.09 Å
H ×4 at 0.0395 0.5388 0.1658; neighbours 1 C at 1.09 Å
H ×4 at 0.8735 0.6915 0.1602; neighbours 1 C at 1.09 Å
H ×4 at 0.2015 0.5997 0.7646; neighbours 1 C at 1.09 Å
H ×4 at 0.4297 0.5682 0.7280; neighbours 1 C at 1.09 Å
C ×4 at 0.9809 0.8620 0.6266; neighbours 3 H at 1.09 Å, 1 Si at 1.85 Å
C ×4 at 0.3183 0.8484 0.2355; neighbours 3 H at 1.09 Å, 1 Si at 1.85 Å
C ×4 at 0.3808 0.6707 0.0652; neighbours 3 H at 1.09 Å, 1 Si at 1.85 Å
Cl ×4 at 0.8448 0.7633 0.8558; neighbours 1 Al at 2.10 Å
Cl ×4 at 0.2917 0.9812 0.8760; neighbours 1 Al at 2.10 Å
O ×4 at 0.9057 0.0949 0.9487; neighbours 1 Si at 1.71 Å, 2 Al at 1.80 Å
Volume 219.3 Å³ per formula unit, formation energy -1294 kJ/mol

### AlH18C6P2Cl3
Space group Pnma (No. 62), 120 atoms in the conventional cell
Cell: a = 9.882 Å, b = 10.431 Å, c = 13.397 Å
Al ×4 at 0.2169 0.7500 0.4770; neighbours 3 Cl at 2.20 Å
P ×4 at 0.0185 0.7500 0.3688; neighbours 3 C at 1.81 Å
P ×4 at 0.4096 0.7500 0.5919; neighbours 3 C at 1.81 Å
H ×8 at 0.8312 0.8894 0.3269; neighbours 1 C at 1.09 Å
H ×8 at 0.8636 0.8865 0.4580; neighbours 1 C at 1.09 Å
H ×8 at 0.9700 0.9754 0.3777; neighbours 1 C at 1.09 Å
H ×8 at 0.1216 0.6649 0.2213; neighbours 1 C at 1.09 Å
H ×4 at 0.9709 0.7500 0.1914; neighbours 1 C at 1.09 Å
H ×8 at 0.3177 0.6088 0.7167; neighbours 1 C at 1.09 Å
H ×8 at 0.4182 0.5258 0.6276; neighbours 1 C at 1.09 Å
H ×8 at 0.4975 0.6152 0.7242; neighbours 1 C at 1.09 Å
H ×8 at 0.5868 0.6647 0.4886; neighbours 1 C at 1.09 Å
H ×4 at 0.6547 0.7500 0.5918; neighbours 1 C at 1.09 Å
C ×8 at 0.9097 0.8882 0.3841; neighbours 3 H at 1.09 Å, 1 P at 1.81 Å
C ×4 at 0.0617 0.7500 0.2374; neighbours 3 H at 1.09 Å, 1 P at 1.81 Å
C ×8 at 0.4113 0.6116 0.6736; neighbours 3 H at 1.09 Å, 1 P at 1.81 Å
C ×4 at 0.5759 0.7500 0.5348; neighbours 3 H at 1.09 Å, 1 P at 1.81 Å
Cl ×8 at 0.2866 0.5697 0.4090; neighbours 1 Al at 2.20 Å
Cl ×4 at 0.0813 0.7500 0.6074; neighbours 1 Al at 2.20 Å
Volume 345.3 Å³ per formula unit, formation energy -1286 kJ/mol

### AlSnH18C6PCl4
Space group Pnma (No. 62), 124 atoms in the conventional cell
Cell: a = 17.878 Å, b = 10.428 Å, c = 8.397 Å
Al ×4 at 0.3711 0.2500 0.6837; neighbours 4 Cl at 2.13 Å
Sn ×4 at 0.1949 0.2500 0.1727; neighbours 3 C at 2.13 Å, 1 P at 2.58 Å
P ×4 at 0.0847 0.2500 0.3706; neighbours 3 C at 1.80 Å, 1 Sn at 2.58 Å
H ×8 at 0.0313 0.1178 0.5745; neighbours 1 C at 1.09 Å
H ×8 at 0.1307 0.1131 0.5782; neighbours 1 C at 1.09 Å
H ×8 at 0.0812 0.0246 0.4311; neighbours 1 C at 1.09 Å
H ×4 at 0.9512 0.2500 0.3400; neighbours 1 C at 1.09 Å
H ×8 at 0.9966 0.1651 0.1829; neighbours 1 C at 1.09 Å
H ×8 at 0.2537 0.0177 0.1154; neighbours 1 C at 1.09 Å
H ×8 at 0.2249 0.0233 0.3174; neighbours 1 C at 1.09 Å
H ×8 at 0.3097 0.0986 0.2601; neighbours 1 C at 1.09 Å
H ×4 at 0.1776 0.2500 0.8563; neighbours 1 C at 1.09 Å
H ×8 at 0.1014 0.3354 0.9422; neighbours 1 C at 1.09 Å
C ×8 at 0.0816 0.1125 0.5012; neighbours 3 H at 1.09 Å, 1 P at 1.81 Å
C ×4 at 0.9986 0.2500 0.2585; neighbours 3 H at 1.09 Å, 1 P at 1.80 Å
C ×8 at 0.2529 0.0761 0.2227; neighbours 3 H at 1.09 Å, 1 Sn at 2.13 Å
C ×4 at 0.1362 0.2500 0.9515; neighbours 3 H at 1.09 Å, 1 Sn at 2.13 Å
Cl ×4 at 0.2654 0.2500 0.5664; neighbours 1 Al at 2.13 Å
Cl ×4 at 0.3525 0.2500 0.9359; neighbours 1 Al at 2.14 Å
Cl ×8 at 0.4325 0.0817 0.6220; neighbours 1 Al at 2.13 Å
Volume 391.4 Å³ per formula unit, formation energy -1380 kJ/mol

### AlH6C2TeCl3
Space group Pbcm (No. 57), 52 atoms in the conventional cell
Cell: a = 6.194 Å, b = 12.979 Å, c = 10.359 Å
Al ×4 at 0.0391 0.9378 0.7500; neighbours 3 Cl at 2.12 Å
Te ×4 at 0.1224 0.1400 0.7500; neighbours 2 C at 2.13 Å
H ×8 at 0.4638 0.0738 0.8850; neighbours 1 C at 1.09 Å
H ×8 at 0.2788 0.1378 0.9903; neighbours 1 C at 1.08 Å
H ×8 at 0.4509 0.2120 0.8863; neighbours 1 C at 1.09 Å
C ×8 at 0.3608 0.1407 0.8978; neighbours 3 H at 1.08 Å, 1 Te at 2.13 Å
Cl ×4 at 0.6973 0.9223 0.7500; neighbours 1 Al at 2.13 Å
Cl ×8 at 0.1746 0.8790 0.5769; neighbours 1 Al at 2.12 Å
Volume 208.2 Å³ per formula unit, formation energy -806 kJ/mol

### AlC5NCl
Space group P2_1/m (No. 11), 16 atoms in the conventional cell
Cell: a = 6.171 Å, b = 7.044 Å, c = 6.380 Å, β = 107.38 °
Al ×2 at 0.6126 0.7500 0.3085; neighbours 1 N at 1.91 Å, 2 C at 1.97 Å, 1 Cl at 2.11 Å
C ×2 at 0.0860 0.7500 0.1945; neighbours 1 N at 1.26 Å, 2 C at 1.44 Å
C ×4 at 0.9476 0.5867 0.2021; neighbours 2 C at 1.24–1.44 Å
C ×4 at 0.7644 0.5313 0.2215; neighbours 1 C at 1.24 Å, 1 Al at 1.97 Å
N ×2 at 0.2896 0.7500 0.1908; neighbours 1 C at 1.26 Å, 1 Al at 1.91 Å
Cl ×2 at 0.6595 0.7500 0.6505; neighbours 1 Al at 2.11 Å
Volume 132.3 Å³ per formula unit, formation energy 617 kJ/mol

### AlC5NCl
Space group P-1 (No. 2), 16 atoms in the conventional cell
Cell: a = 5.753 Å, b = 6.166 Å, c = 7.226 Å, α = 89.07 °, β = 68.23 °, γ = 89.43 °
Al ×2 at 0.4827 0.3240 0.6831; neighbours 2 C at 1.94–1.96 Å, 1 N at 2.08 Å, 2 Cl at 2.23–2.36 Å
C ×2 at 0.7793 0.1547 0.6700; neighbours 2 C at 1.47–1.49 Å, 1 Al at 1.96 Å
C ×2 at 0.9420 0.3059 0.7212; neighbours 2 C at 1.47–1.56 Å, 1 N at 1.48 Å
C ×2 at 0.2462 0.8951 0.1205; neighbours 1 N at 1.45 Å, 2 C at 1.49–1.53 Å
C ×2 at 0.1403 0.2248 0.8056; neighbours 2 C at 1.34–1.56 Å, 1 Al at 1.94 Å
C ×2 at 0.0109 0.9232 0.0715; neighbours 3 C at 1.34–1.53 Å
N ×2 at 0.6851 0.3300 0.8691; neighbours 2 C at 1.45–1.48 Å, 1 Al at 2.08 Å
Cl ×2 at 0.4938 0.6845 0.6493; neighbours 2 Al at 2.23–2.36 Å
Volume 119.0 Å³ per formula unit, formation energy 557 kJ/mol

### AlC3N3Cl6
Space group P-1 (No. 2), 52 atoms in the conventional cell
Cell: a = 7.237 Å, b = 9.444 Å, c = 16.005 Å, α = 73.23 °, β = 88.79 °, γ = 87.67 °
Al ×2 at 0.5482 0.7589 0.4118; neighbours 1 N at 2.02 Å, 3 Cl at 2.10 Å
Al ×2 at 0.9480 0.9811 0.8514; neighbours 1 N at 2.05 Å, 3 Cl at 2.10–2.12 Å
C ×2 at 0.4963 0.3096 0.3942; neighbours 2 N at 1.32–1.36 Å, 1 Cl at 1.68 Å
C ×2 at 0.7661 0.2353 0.4649; neighbours 2 N at 1.31–1.36 Å, 1 Cl at 1.68 Å
C ×2 at 0.7361 0.3903 0.9378; neighbours 2 N at 1.33 Å, 1 Cl at 1.68 Å
C ×2 at 0.2637 0.7688 0.9288; neighbours 2 N at 1.32–1.36 Å, 1 Cl at 1.68 Å
C ×2 at 0.2351 0.6432 0.6766; neighbours 2 N at 1.33 Å, 1 Cl at 1.69 Å
C ×2 at 0.9950 0.7023 0.0011; neighbours 2 N at 1.31–1.35 Å, 1 Cl at 1.69 Å
N ×2 at 0.5819 0.3613 0.3189; neighbours 2 C at 1.32 Å
N ×2 at 0.4184 0.7395 0.5275; neighbours 2 C at 1.36 Å, 1 Al at 2.02 Å
N ×2 at 0.0795 0.7992 0.9332; neighbours 2 C at 1.35 Å, 1 Al at 2.05 Å
N ×2 at 0.0804 0.6075 0.0668; neighbours 2 C at 1.31 Å
N ×2 at 0.8632 0.2833 0.3926; neighbours 2 C at 1.31 Å
N ×2 at 0.3610 0.6776 0.9917; neighbours 2 C at 1.32 Å
Cl ×2 at 0.7696 0.5995 0.4337; neighbours 1 Al at 2.12 Å
Cl ×2 at 0.6234 0.1517 0.1651; neighbours 1 C at 1.68 Å
Cl ×2 at 0.6185 0.4870 0.8484; neighbours 1 C at 1.68 Å
Cl ×2 at 0.1358 0.1531 0.8181; neighbours 1 Al at 2.10 Å
Cl ×2 at 0.3647 0.7040 0.3269; neighbours 1 Al at 2.10 Å
Cl ×2 at 0.2377 0.3054 0.9999; neighbours 1 C at 1.69 Å
Cl ×2 at 0.6318 0.9806 0.3785; neighbours 1 Al at 2.12 Å
Cl ×2 at 0.2654 0.2973 0.3916; neighbours 1 C at 1.68 Å
Cl ×2 at 0.7314 0.0483 0.9244; neighbours 1 Al at 2.12 Å
Cl ×2 at 0.1182 0.5530 0.7675; neighbours 1 C at 1.69 Å
Cl ×2 at 0.1216 0.8711 0.4466; neighbours 1 C at 1.68 Å
Cl ×2 at 0.8614 0.8910 0.7539; neighbours 1 Al at 2.10 Å
Volume 261.6 Å³ per formula unit, formation energy -663 kJ/mol

### Co3AlC
Space group Pm-3m (No. 221), 5 atoms in the conventional cell
Cell: a = 3.724 Å
Al ×1 at 0.0000 0.0000 0.0000; neighbours 12 Co at 2.63 Å
Co ×3 at 0.0000 0.5000 0.5000; neighbours 2 C at 1.86 Å, 8 Co at 2.63 Å, 4 Al at 2.63 Å
C ×1 at 0.5000 0.5000 0.5000; neighbours 6 Co at 1.86 Å
Volume 51.6 Å³ per formula unit, formation energy -95 kJ/mol
Same arrangement of atoms: Sm3PbC, Dy3SnC, Nd3InC, Ti3TlC